## Mixtures of solids and their lowest-energy products at 0 K (computed)

NiO + BeO: no products of lower energy found
4 V2O5 + 8 Li2O -> 5 Li3VO4 + LiV3O8   -1379 ± 60 kJ/mol
AsF5 + Cu -> AsF3 + CuF2   -133 ± 13 kJ/mol

Ag2Te + 3 In2Te3 ⟶ AgIn5Te8 + AgInTe2   −0.58 ± 0.5 eV
TaCl5 + CaCl2: no products of lower energy found
SiF4 + ReF7: no products of lower energy found

TbN + Li3N: no products of lower energy found
LuF3 + UF6: no products of lower energy found

2 CoI2 + Zr -> 2 Co + ZrI4   -324 ± 13 kJ/mol
Rh2Se3 + Li2Se: no products of lower energy found
OsO2 + SiO2: no products of lower energy found